Crystal structures (calculated, machine-learned potential, ±3 kJ/mol per atom)

### Cu13V4O26F4
Space group P1 (No. 1), 47 atoms in the conventional cell
Cell: a = 5.522 Å, b = 10.349 Å, c = 10.805 Å, α = 107.33 °, β = 102.89 °, γ = 97.53 °
V ×1 at 0.7656 0.8075 0.1598; neighbours 4 O at 1.64–1.84 Å
V ×1 at 0.2315 0.1927 0.8390; neighbours 4 O at 1.64–1.85 Å
V ×1 at 0.0058 0.7976 0.6525; neighbours 4 O at 1.63–1.86 Å
V ×1 at 0.9856 0.2000 0.3415; neighbours 4 O at 1.63–1.82 Å
Cu ×1 at 0.9975 0.9989 0.9984; neighbours 4 O at 1.83–1.85 Å
Cu ×1 at 0.4978 0.9991 0.9986; neighbours 4 O at 1.81–1.85 Å
Cu ×1 at 0.3737 0.0020 0.2518; neighbours 6 O at 1.90–2.24 Å
Cu ×1 at 0.6220 0.9985 0.7453; neighbours 6 O at 1.90–2.27 Å
Cu ×1 at 0.7488 0.0004 0.4970; neighbours 5 O at 1.81–2.39 Å
Cu ×1 at 0.2468 0.0013 0.5010; neighbours 5 O at 1.81–2.39 Å
Cu ×1 at 0.5499 0.5301 0.1822; neighbours 4 O at 1.81–1.87 Å
Cu ×1 at 0.4565 0.4693 0.8209; neighbours 4 O at 1.81–1.87 Å
Cu ×1 at 0.7061 0.4884 0.4216; neighbours 2 F at 1.81–2.33 Å, 4 O at 1.87–2.38 Å
Cu ×1 at 0.2967 0.5180 0.5823; neighbours 1 F at 1.87 Å, 4 O at 1.92–2.32 Å
Cu ×1 at 0.8740 0.5196 0.7216; neighbours 4 O at 1.84–1.92 Å
Cu ×1 at 0.1369 0.4807 0.2854; neighbours 4 O at 1.87 Å, 1 F at 2.31 Å
Cu ×1 at 0.0040 0.5005 0.0030; neighbours 2 F at 1.77 Å, 2 O at 1.82 Å
O ×1 at 0.7387 0.8964 0.0342; neighbours 1 V at 1.84 Å, 2 Cu at 1.85 Å
O ×1 at 0.2561 0.1009 0.9624; neighbours 2 Cu at 1.84 Å, 1 V at 1.85 Å
O ×1 at 0.5880 0.8673 0.2621; neighbours 1 V at 1.67 Å, 2 Cu at 1.95–2.39 Å
O ×1 at 0.4080 0.1326 0.7356; neighbours 1 V at 1.68 Å, 2 Cu at 1.95–2.39 Å
O ×1 at 0.6758 0.6260 0.0866; neighbours 1 V at 1.76 Å, 1 Cu at 1.81 Å
O ×1 at 0.3276 0.3727 0.9172; neighbours 1 V at 1.75 Å, 1 Cu at 1.83 Å
O ×1 at 0.0589 0.8519 0.2555; neighbours 1 V at 1.64 Å, 1 Cu at 2.19 Å
O ×1 at 0.9376 0.1497 0.7437; neighbours 1 V at 1.64 Å, 1 Cu at 2.19 Å
O ×1 at 0.9877 0.8941 0.5364; neighbours 1 V at 1.82 Å, 2 Cu at 1.87 Å
O ×1 at 0.0069 0.1061 0.4605; neighbours 1 V at 1.82 Å, 2 Cu at 1.87 Å
O ×1 at 0.9335 0.6054 0.5932; neighbours 1 V at 1.86 Å, 3 Cu at 1.92–2.32 Å
O ×1 at 0.0658 0.3886 0.4029; neighbours 1 V at 1.82 Å, 3 Cu at 1.88–2.38 Å
O ×1 at 0.8278 0.8584 0.7522; neighbours 1 V at 1.66 Å, 1 Cu at 1.96 Å
O ×1 at 0.1641 0.1393 0.2416; neighbours 1 V at 1.66 Å, 1 Cu at 1.96 Å
O ×1 at 0.2960 0.8425 0.7497; neighbours 1 V at 1.63 Å, 1 Cu at 2.27 Å
O ×1 at 0.6942 0.1545 0.2448; neighbours 1 V at 1.63 Å, 1 Cu at 2.24 Å
O ×1 at 0.2575 0.9211 0.0603; neighbours 3 Cu at 1.81–1.90 Å
O ×1 at 0.7378 0.0770 0.9367; neighbours 3 Cu at 1.81–1.90 Å
O ×1 at 0.4925 0.0845 0.4467; neighbours 3 Cu at 1.81–1.94 Å
O ×1 at 0.5028 0.9171 0.5507; neighbours 3 Cu at 1.81–1.94 Å
O ×1 at 0.8582 0.5600 0.3110; neighbours 3 Cu at 1.87 Å
O ×1 at 0.1496 0.4434 0.6978; neighbours 3 Cu at 1.84–1.92 Å
O ×1 at 0.4333 0.4154 0.2642; neighbours 3 Cu at 1.81–1.89 Å
O ×1 at 0.5858 0.5838 0.7426; neighbours 3 Cu at 1.81–1.95 Å
O ×1 at 0.7811 0.4297 0.8359; neighbours 3 Cu at 1.82–1.87 Å
O ×1 at 0.2281 0.5708 0.1704; neighbours 3 Cu at 1.82–1.87 Å
F ×1 at 0.5800 0.3806 0.5072; neighbours 1 Cu at 1.81 Å
F ×1 at 0.4207 0.6229 0.4873; neighbours 3 Cu at 1.87–2.33 Å
F ×1 at 0.1405 0.6355 0.9552; neighbours 1 Cu at 1.77 Å
F ×1 at 0.8663 0.3672 0.0536; neighbours 1 Cu at 1.77 Å
Volume 561.5 Å³ per formula unit, formation energy −5287 kJ/mol

### Ti7O13
Space group P-1 (No. 2), 40 atoms in the conventional cell
Cell: a = 5.537 Å, b = 7.114 Å, c = 11.254 Å, α = 83.86 °, β = 89.38 °, γ = 71.48 °
Ti ×2 at 0.2123 0.2876 0.5529; neighbours 6 O at 1.80–2.23 Å, 1 Ti at 2.86 Å
Ti ×2 at 0.7897 0.0085 0.7044; neighbours 6 O at 1.88–2.09 Å
Ti ×2 at 0.3897 0.7659 0.8543; neighbours 6 O at 1.87–2.04 Å, 1 Ti at 2.89 Å
Ti ×2 at 0.7968 0.2111 0.4420; neighbours 6 O at 1.85–2.13 Å, 1 Ti at 2.86 Å
Ti ×2 at 0.2172 0.4959 0.2918; neighbours 6 O at 1.84–2.17 Å
Ti ×1 at 0.0000 0.0000 0.0000; neighbours 6 O at 1.96–2.06 Å, 2 Ti at 2.89 Å
Ti ×2 at 0.6142 0.7341 0.1440; neighbours 6 O at 1.87–2.07 Å, 1 Ti at 2.87 Å
Ti ×1 at 0.0000 0.5000 0.0000; neighbours 6 O at 2.01–2.03 Å, 2 Ti at 2.87 Å
O ×2 at 0.6838 0.2838 0.7514; neighbours 3 Ti at 1.84–2.05 Å
O ×2 at 0.5671 0.3169 0.3151; neighbours 3 Ti at 1.85–2.04 Å
O ×2 at 0.9504 0.9241 0.4089; neighbours 4 Ti at 2.00–2.13 Å
O ×2 at 0.1494 0.3685 0.7053; neighbours 3 Ti at 1.86–2.07 Å
O ×2 at 0.4959 0.0041 0.2060; neighbours 3 Ti at 1.89–2.02 Å
O ×2 at 0.3718 0.8285 0.0116; neighbours 3 Ti at 1.87–2.03 Å
O ×2 at 0.7095 0.4721 0.1041; neighbours 3 Ti at 1.87–2.03 Å
O ×2 at 0.7583 0.5973 0.8579; neighbours 3 Ti at 1.86–2.01 Å
O ×2 at 0.4514 0.8458 0.4417; neighbours 3 Ti at 1.80–2.09 Å
O ×2 at 0.8850 0.7726 0.0558; neighbours 3 Ti at 1.87–2.01 Å
O ×2 at 0.7980 0.4546 0.5300; neighbours 4 Ti at 1.95–2.23 Å
O ×2 at 0.9620 0.0814 0.1716; neighbours 3 Ti at 1.88–2.06 Å
O ×2 at 0.1336 0.2368 0.3777; neighbours 4 Ti at 1.99–2.17 Å
Volume 208.9 Å³ per formula unit, formation energy −6257 kJ/mol

### Mn6O7F5
Space group P1 (No. 1), 36 atoms in the conventional cell
Cell: a = 4.492 Å, b = 5.529 Å, c = 14.964 Å, α = 90.85 °, β = 91.30 °, γ = 91.03 °
Mn ×1 at 0.9991 0.8491 0.5935; neighbours 3 O at 1.86–1.95 Å, 3 F at 2.01–2.08 Å
Mn ×1 at 0.0071 0.1667 0.7575; neighbours 4 O at 1.85–2.06 Å, 2 F at 1.93–2.19 Å
Mn ×1 at 0.9963 0.8545 0.9203; neighbours 3 O at 1.89–1.94 Å, 3 F at 2.01–2.09 Å
Mn ×1 at 0.0676 0.8405 0.2535; neighbours 3 O at 1.84–2.06 Å, 3 F at 1.97–2.28 Å
Mn ×1 at 0.0068 0.1626 0.4235; neighbours 4 O at 1.87–2.16 Å, 2 F at 2.00–2.21 Å
Mn ×1 at 0.0590 0.1540 0.0831; neighbours 3 O at 1.80–1.99 Å, 3 F at 1.96–2.21 Å
Mn ×1 at 0.4895 0.6374 0.4143; neighbours 3 O at 1.88–1.97 Å, 3 F at 1.94–2.16 Å
Mn ×1 at 0.5111 0.6451 0.0748; neighbours 4 O at 1.85–2.05 Å, 2 F at 2.00–2.28 Å
Mn ×1 at 0.4872 0.6331 0.7396; neighbours 4 O at 1.79–1.96 Å, 2 F at 1.93–1.98 Å
Mn ×1 at 0.4998 0.3599 0.9131; neighbours 4 O at 1.89–1.97 Å, 2 F at 2.06–2.13 Å
Mn ×1 at 0.4871 0.3508 0.5805; neighbours 4 O at 1.90–1.97 Å, 2 F at 2.05–2.09 Å
Mn ×1 at 0.4908 0.3517 0.2470; neighbours 3 O at 1.79–1.81 Å, 3 F at 1.98–2.01 Å
O ×1 at 0.2225 0.8902 0.6991; neighbours 3 Mn at 1.86–2.02 Å
O ×1 at 0.2306 0.8910 0.3663; neighbours 3 Mn at 1.84–2.01 Å
O ×1 at 0.2298 0.9039 0.0266; neighbours 3 Mn at 1.80–2.05 Å
O ×1 at 0.2029 0.1230 0.8658; neighbours 3 Mn at 1.85–1.97 Å
O ×1 at 0.2041 0.1111 0.5327; neighbours 3 Mn at 1.87–1.95 Å
O ×1 at 0.2716 0.1026 0.1995; neighbours 3 Mn at 1.81–1.99 Å
O ×1 at 0.2612 0.4038 0.6847; neighbours 3 Mn at 1.79–2.06 Å
O ×1 at 0.2792 0.4005 0.3453; neighbours 3 Mn at 1.79–2.16 Å
O ×1 at 0.3104 0.5860 0.1858; neighbours 3 Mn at 1.79–2.06 Å
O ×1 at 0.2867 0.4006 0.0195; neighbours 3 Mn at 1.85–1.96 Å
O ×1 at 0.7332 0.6231 0.9695; neighbours 3 Mn at 1.89–1.95 Å
O ×1 at 0.7087 0.3897 0.8028; neighbours 3 Mn at 1.92–1.96 Å
O ×1 at 0.7082 0.6224 0.6393; neighbours 3 Mn at 1.82–1.97 Å
O ×1 at 0.7055 0.3780 0.4708; neighbours 3 Mn at 1.94–1.96 Å
F ×1 at 0.2463 0.6230 0.8444; neighbours 3 Mn at 1.93–2.13 Å
F ×1 at 0.2178 0.6075 0.5191; neighbours 3 Mn at 2.01–2.09 Å
F ×1 at 0.7714 0.3519 0.1465; neighbours 3 Mn at 1.96–2.28 Å
F ×1 at 0.7644 0.6137 0.2980; neighbours 3 Mn at 1.97–2.16 Å
F ×1 at 0.7336 0.8714 0.8105; neighbours 3 Mn at 1.98–2.19 Å
F ×1 at 0.7363 0.8692 0.4816; neighbours 3 Mn at 1.94–2.21 Å
F ×1 at 0.7546 0.1232 0.6519; neighbours 3 Mn at 1.93–2.08 Å
F ×1 at 0.7539 0.1211 0.9855; neighbours 3 Mn at 1.98–2.09 Å
F ×1 at 0.8004 0.8577 0.1445; neighbours 3 Mn at 2.00–2.21 Å
F ×1 at 0.7654 0.1300 0.3096; neighbours 3 Mn at 1.98–2.28 Å
Volume 185.7 Å³ per formula unit, formation energy −3834 kJ/mol

### La4C2Cl5
Space group Immm (No. 71), 22 atoms in the conventional cell
Cell: a = 3.885 Å, b = 7.944 Å, c = 17.228 Å
La ×4 at 0.5000 0.0000 0.3245; neighbours 1 C at 2.31 Å, 6 Cl at 2.94–3.22 Å
La ×4 at 0.0000 0.2138 0.5000; neighbours 4 C at 2.68 Å, 4 Cl at 2.94–2.99 Å
C ×4 at 0.5000 0.0000 0.4586; neighbours 1 C at 1.43 Å, 5 La at 2.31–2.68 Å
Cl ×8 at 0.0000 0.2781 0.3317; neighbours 4 La at 2.94–3.22 Å
Cl ×2 at 0.5000 0.5000 0.5000; neighbours 4 La at 2.99 Å
Volume 265.8 Å³ per formula unit, formation energy −2032 kJ/mol

### NiN6I10
Space group P1 (No. 1), 34 atoms in the conventional cell
Cell: a = 7.422 Å, b = 9.397 Å, c = 17.872 Å, α = 88.23 °, β = 89.17 °, γ = 78.92 °
Ni ×1 at 0.0499 0.9168 0.0304; neighbours 2 N at 1.65 Å, 1 I at 2.72 Å
Ni ×1 at 0.4846 0.5250 0.5105; neighbours 2 N at 1.64 Å, 1 I at 2.74 Å
I ×1 at 0.6050 0.0798 0.5479; neighbours 1 I at 2.70 Å
I ×1 at 0.2992 0.7856 0.4545; neighbours 1 Ni at 2.74 Å, 1 I at 2.85 Å
I ×1 at 0.8634 0.3632 0.0291; neighbours 1 I at 2.72 Å
I ×1 at 0.2241 0.7006 0.9422; neighbours 1 Ni at 2.72 Å, 1 I at 2.85 Å
I ×1 at 0.2101 0.6151 0.2978; neighbours 1 I at 2.71 Å
I ×1 at 0.8570 0.3893 0.7107; neighbours 1 I at 2.71 Å
I ×1 at 0.5301 0.8773 0.7586; neighbours 2 I at 2.72–3.32 Å
I ×1 at 0.5974 0.0994 0.1848; neighbours 1 I at 2.70 Å
I ×1 at 0.6343 0.7990 0.0014; neighbours 1 N at 1.95 Å
I ×1 at 0.2912 0.1813 0.9587; neighbours 1 N at 1.97 Å
I ×1 at 0.8925 0.6703 0.5060; neighbours 1 N at 1.94 Å
I ×1 at 0.2043 0.2777 0.4547; neighbours 1 N at 1.96 Å, 1 I at 3.29 Å
I ×1 at 0.6534 0.8279 0.2452; neighbours 1 I at 2.70 Å
I ×1 at 0.2681 0.1196 0.7354; neighbours 1 I at 2.72 Å
I ×1 at 0.8797 0.6110 0.8014; neighbours 2 I at 2.71–3.32 Å
I ×1 at 0.0991 0.5050 0.1719; neighbours 1 I at 2.71 Å
I ×1 at 0.9176 0.0663 0.6259; neighbours 1 I at 2.70 Å
I ×1 at 0.0207 0.0107 0.3942; neighbours 2 I at 2.85–3.29 Å
I ×1 at 0.5324 0.4341 0.0998; neighbours 1 I at 2.72 Å
I ×1 at 0.4210 0.4595 0.8638; neighbours 1 I at 2.85 Å
N ×1 at 0.8629 0.8467 0.0357; neighbours 1 Ni at 1.65 Å, 1 I at 1.95 Å
N ×1 at 0.1977 0.0243 0.0126; neighbours 1 Ni at 1.65 Å, 1 I at 1.97 Å
N ×1 at 0.6654 0.5990 0.5215; neighbours 1 Ni at 1.64 Å, 1 I at 1.94 Å
N ×1 at 0.3364 0.4209 0.4938; neighbours 1 Ni at 1.64 Å, 1 I at 1.96 Å
N ×1 at 0.2267 0.6761 0.6642; neighbours 1 N at 1.10 Å
N ×1 at 0.7442 0.3607 0.3408; neighbours 1 N at 1.10 Å
N ×1 at 0.1319 0.9744 0.1882; neighbours 1 N at 1.10 Å
N ×1 at 0.7829 0.1290 0.8674; neighbours 1 N at 1.10 Å
N ×1 at 0.2972 0.5621 0.6687; neighbours 1 N at 1.10 Å
N ×1 at 0.7317 0.4742 0.3214; neighbours 1 N at 1.10 Å
N ×1 at 0.1042 0.0891 0.2032; neighbours 1 N at 1.10 Å
N ×1 at 0.8836 0.0290 0.8579; neighbours 1 N at 1.10 Å
Volume 611.3 Å³ per formula unit, formation energy 635 kJ/mol

### KW3O9
Space group C222_1 (No. 20), 52 atoms in the conventional cell
Cell: a = 7.349 Å, b = 12.835 Å, c = 7.549 Å
K ×4 at 0.0000 0.4525 0.2500; neighbours 8 O at 2.94–3.08 Å
W ×8 at 0.7416 0.2389 0.0070; neighbours 6 O at 1.83–2.02 Å
W ×4 at 0.5236 0.5000 0.0000; neighbours 6 O at 1.83–2.01 Å
O ×8 at 0.7242 0.2470 0.7527; neighbours 2 W at 1.88–1.93 Å, 1 K at 3.05 Å
O ×8 at 0.5029 0.2112 0.4774; neighbours 2 W at 1.84–2.00 Å, 1 K at 2.94 Å
O ×8 at 0.6886 0.3930 0.0060; neighbours 2 W at 1.83–2.02 Å, 1 K at 3.04 Å
O ×8 at 0.6825 0.3966 0.4986; neighbours 2 W at 1.83–2.01 Å, 1 K at 3.08 Å
O ×4 at 0.5000 0.4968 0.7500; neighbours 2 W at 1.90 Å
Volume 178.0 Å³ per formula unit, formation energy −2829 kJ/mol